## Relaxed crystal structures (calculated, machine-learned potential, ±0.7 kcal/mol per atom)

Bi2S2O
Space group P4/nmm (No. 129), 10 atoms in the conventional cell
Cell: a = 3.937 Å, c = 13.751 Å
Bi ×2; neighbours 6 S at 2.49–3.33 Å
Bi ×2; neighbours 4 O at 2.33 Å, 4 S at 3.08 Å
S ×2; neighbours 5 Bi at 2.80–3.33 Å
S ×2; neighbours 5 Bi at 2.49–3.08 Å
O ×2; neighbours 4 Bi at 2.33 Å
Volume 106.6 Å³ per formula unit, formation energy -71 kcal/mol

Bi14SO24
Space group Cm (No. 8), 78 atoms in the conventional cell
Cell: a = 12.204 Å, b = 17.222 Å, c = 8.623 Å, β = 134.93 °
Bi ×2; neighbours 6 O at 2.20–2.86 Å
Bi ×4; neighbours 5 O at 2.08–2.72 Å
Bi ×4; neighbours 5 O at 2.08–2.73 Å
Bi ×2; neighbours 6 O at 2.21–2.85 Å
Bi ×4; neighbours 8 O at 2.29–2.80 Å
Bi ×2; neighbours 7 O at 2.20–2.83 Å
Bi ×4; neighbours 5 O at 2.09–2.75 Å
Bi ×4; neighbours 5 O at 2.08–2.76 Å
Bi ×2; neighbours 7 O at 2.22–2.82 Å
S ×2; neighbours 4 O at 1.47–1.49 Å
O ×4; neighbours 4 Bi at 2.09–2.77 Å
O ×4; neighbours 4 Bi at 2.21–2.55 Å
O ×4; neighbours 4 Bi at 2.20–2.55 Å
O ×4; neighbours 4 Bi at 2.08–2.76 Å
O ×4; neighbours 4 Bi at 2.12–2.85 Å
O ×4; neighbours 4 Bi at 2.13–2.86 Å
O ×4; neighbours 1 S at 1.47 Å
O ×4; neighbours 4 Bi at 2.08–2.80 Å
O ×4; neighbours 4 Bi at 2.21–2.57 Å
O ×4; neighbours 4 Bi at 2.20–2.56 Å
O ×4; neighbours 4 Bi at 2.08–2.75 Å
O ×2; neighbours 1 S at 1.49 Å, 1 Bi at 2.72 Å
O ×2; neighbours 1 S at 1.49 Å, 1 Bi at 2.65 Å
Volume 641.6 Å³ per formula unit, formation energy -1129 kcal/mol

TlBiS2O8
Space group C2/c (No. 15), 48 atoms in the conventional cell
Cell: a = 13.434 Å, b = 5.352 Å, c = 9.477 Å, β = 102.77 °
Tl ×4; neighbours 8 O at 3.03–3.09 Å
Bi ×4; neighbours 8 O at 2.41–2.51 Å
S ×8; neighbours 4 O at 1.47 Å
O ×8; neighbours 1 S at 1.48 Å, 1 Bi at 2.51 Å, 1 Tl at 3.03 Å
O ×8; neighbours 1 S at 1.48 Å, 1 Bi at 2.42 Å, 1 Tl at 3.04 Å
O ×8; neighbours 1 S at 1.47 Å, 1 Bi at 2.41 Å
O ×8; neighbours 1 S at 1.48 Å, 1 Bi at 2.48 Å, 2 Tl at 3.03–3.09 Å
Volume 166.1 Å³ per formula unit, formation energy -412 kcal/mol

---

## Relaxed crystal structures (±3 kJ/mol per atom)

BiSbO5
Space group P2_1/c (No. 14), 28 atoms in the conventional cell
Cell: a = 5.391 Å, b = 10.776 Å, c = 7.814 Å, β = 110.39 °
Bi ×4; neighbours 6 O at 2.03–2.42 Å
Sb ×4; neighbours 6 O at 1.97–2.11 Å
O ×4; neighbours 2 Sb at 1.98–2.01 Å, 1 Bi at 2.42 Å
O ×4; neighbours 1 Sb at 2.00 Å, 1 Bi at 2.03 Å
O ×4; neighbours 1 Sb at 1.97 Å, 1 Bi at 2.05 Å
O ×4; neighbours 2 Bi at 2.08–2.26 Å, 1 Sb at 2.11 Å
O ×4; neighbours 1 Sb at 1.97 Å, 1 Bi at 2.06 Å
Volume 106.4 Å³ per formula unit, formation energy -598 kJ/mol

BiSbO3
Space group R-3 (No. 148), 30 atoms in the conventional cell
Cell: a = 6.361 Å, c = 13.328 Å
Bi ×6; neighbours 6 O at 2.25–2.51 Å
Sb ×6; neighbours 3 O at 2.05 Å
O ×18; neighbours 1 Sb at 2.05 Å, 2 Bi at 2.25–2.51 Å
Volume 77.8 Å³ per formula unit, formation energy -591 kJ/mol

BiSbO5
Space group P-1 (No. 2), 56 atoms in the conventional cell
Cell: a = 5.086 Å, b = 10.256 Å, c = 14.701 Å, α = 90.06 °, β = 90.24 °, γ = 90.35 °
Bi ×2; neighbours 7 O at 2.02–2.64 Å
Bi ×2; neighbours 7 O at 2.02–2.58 Å
Bi ×2; neighbours 7 O at 2.02–2.65 Å
Bi ×2; neighbours 7 O at 2.02–2.58 Å
Sb ×2; neighbours 6 O at 1.92–2.10 Å
Sb ×2; neighbours 6 O at 1.92–2.08 Å
Sb ×2; neighbours 6 O at 1.92–2.10 Å
Sb ×2; neighbours 6 O at 1.92–2.08 Å
O ×2; neighbours 2 Sb at 2.05–2.10 Å, 2 Bi at 2.29–2.64 Å
O ×2; neighbours 1 Sb at 1.93 Å, 1 Bi at 2.07 Å
O ×2; neighbours 1 Sb at 1.92 Å, 1 Bi at 2.06 Å
O ×2; neighbours 2 Bi at 2.02–2.09 Å
O ×2; neighbours 2 Bi at 2.02–2.10 Å
O ×2; neighbours 2 Sb at 2.05–2.10 Å, 2 Bi at 2.29–2.65 Å
O ×2; neighbours 2 Bi at 2.02–2.10 Å
O ×2; neighbours 2 Sb at 2.07–2.08 Å, 2 Bi at 2.33–2.58 Å
O ×2; neighbours 1 Sb at 1.93 Å, 1 Bi at 2.07 Å
O ×2; neighbours 2 Sb at 2.07–2.08 Å, 2 Bi at 2.34–2.58 Å
O ×2; neighbours 2 Sb at 1.92–1.94 Å
O ×2; neighbours 1 Sb at 1.92 Å, 1 Bi at 2.06 Å
O ×2; neighbours 2 Bi at 2.02–2.09 Å
O ×2; neighbours 1 Sb at 2.05 Å, 2 Bi at 2.11–2.29 Å
O ×2; neighbours 2 Sb at 1.92–1.95 Å
O ×2; neighbours 1 Sb at 2.03 Å, 2 Bi at 2.11–2.32 Å
O ×2; neighbours 2 Sb at 1.92–1.94 Å
O ×2; neighbours 2 Sb at 1.92–1.95 Å
O ×2; neighbours 1 Sb at 2.03 Å, 2 Bi at 2.11–2.32 Å
O ×2; neighbours 1 Sb at 2.05 Å, 2 Bi at 2.11–2.29 Å
Volume 95.9 Å³ per formula unit, formation energy -674 kJ/mol